Relaxed crystal structures (calculated, ±0.7 kcal/mol per atom)

### NaMnO2
Space group I4_1/amd (No. 141), 32 atoms in the conventional cell
Cell: a = 5.943 Å, c = 9.471 Å
Na ×8; neighbours 6 O at 2.27–2.41 Å
Mn ×8; neighbours 6 O at 1.95–2.35 Å
O ×16; neighbours 3 Mn at 1.95–2.35 Å, 3 Na at 2.27–2.41 Å
Volume 41.8 Å³ per formula unit, formation energy -188 kcal/mol

---

### Na2MnO2
Space group C2/c (No. 15), 60 atoms in the conventional cell
Cell: a = 12.447 Å, b = 11.969 Å, c = 6.084 Å, β = 118.11 °
Na ×4; neighbours 6 O at 2.38–2.96 Å
Na ×4; neighbours 6 O at 2.36–2.99 Å
Na ×8; neighbours 4 O at 2.21–2.46 Å
Na ×8; neighbours 5 O at 2.32–2.82 Å
Mn ×4; neighbours 4 O at 2.05 Å
Mn ×8; neighbours 4 O at 2.04–2.09 Å
O ×8; neighbours 2 Mn at 2.05 Å, 5 Na at 2.28–2.82 Å
O ×8; neighbours 2 Mn at 2.04 Å, 5 Na at 2.21–2.96 Å
O ×8; neighbours 2 Mn at 2.06–2.09 Å, 5 Na at 2.32–2.99 Å
Volume 66.6 Å³ per formula unit, formation energy -197 kcal/mol

---

### Na4Mn5O12
Space group C2/c (No. 15), 84 atoms in the conventional cell
Cell: a = 8.400 Å, b = 8.433 Å, c = 13.428 Å, β = 104.30 °
Na ×8; neighbours 4 O at 2.15–2.23 Å
Na ×4; neighbours 4 O at 2.10–2.12 Å
Na ×4; neighbours 6 O at 2.22–2.45 Å
Mn ×8; neighbours 6 O at 1.83–1.98 Å
Mn ×8; neighbours 6 O at 1.82–2.00 Å
Mn ×4; neighbours 6 O at 1.89–1.94 Å
O ×8; neighbours 3 Mn at 1.94–1.98 Å, 1 Na at 2.12 Å
O ×8; neighbours 2 Mn at 1.85–1.88 Å, 2 Na at 2.10–2.45 Å
O ×8; neighbours 3 Mn at 1.94–2.00 Å, 1 Na at 2.15 Å
O ×8; neighbours 3 Mn at 1.93–1.99 Å, 1 Na at 2.23 Å
O ×8; neighbours 2 Mn at 1.83–1.89 Å, 2 Na at 2.16–2.22 Å
O ×8; neighbours 2 Mn at 1.82–1.90 Å, 2 Na at 2.19–2.24 Å
Volume 230.4 Å³ per formula unit, formation energy -921 kcal/mol

---

Relaxed crystal structures (±0.03 eV/atom)

### Na9Mn15O32
Space group P-1 (No. 2), 56 atoms in the conventional cell
Cell: a = 5.948 Å, b = 5.951 Å, c = 19.647 Å, α = 89.91 °, β = 83.77 °, γ = 62.72 °
Na ×2 at 0.0730 0.9540 0.9108; neighbours 4 O at 2.10–2.14 Å
Na ×1 at 0.5000 0.0000 0.0000; neighbours 6 O at 2.14–2.34 Å
Na ×2 at 0.5573 0.7631 0.1523; neighbours 4 O at 2.13–2.19 Å
Na ×2 at 0.0563 0.4822 0.4085; neighbours 4 O at 2.12–2.16 Å
Na ×2 at 0.4692 0.7794 0.3412; neighbours 4 O at 2.14 Å
Mn ×1 at 0.0000 0.5000 0.0000; neighbours 6 O at 1.88–1.97 Å
Mn ×2 at 0.2414 0.4111 0.1236; neighbours 6 O at 1.80–2.02 Å
Mn ×2 at 0.0172 0.7724 0.2480; neighbours 6 O at 1.90–1.97 Å
Mn ×2 at 0.5130 0.2748 0.2475; neighbours 6 O at 1.93–2.20 Å
Mn ×2 at 0.0147 0.2700 0.2482; neighbours 6 O at 1.90–1.98 Å
Mn ×1 at 0.5000 0.5000 0.0000; neighbours 6 O at 1.88–1.98 Å
Mn ×2 at 0.7611 0.1320 0.3735; neighbours 6 O at 1.93–2.25 Å
Mn ×1 at 0.0000 0.0000 0.5000; neighbours 6 O at 1.91–1.95 Å
Mn ×1 at 0.5000 0.0000 0.5000; neighbours 6 O at 1.89–1.96 Å
Mn ×1 at 0.5000 0.5000 0.5000; neighbours 6 O at 1.88–2.22 Å
O ×2 at 0.8807 0.7368 0.9319; neighbours 2 Mn at 1.80–1.89 Å, 2 Na at 2.10–2.34 Å
O ×2 at 0.8425 0.3415 0.9466; neighbours 3 Mn at 1.95–1.98 Å, 1 Na at 2.14 Å
O ×2 at 0.3320 0.3572 0.9534; neighbours 2 Mn at 1.88 Å, 2 Na at 2.13–2.14 Å
O ×2 at 0.5478 0.2731 0.0715; neighbours 2 Mn at 1.81–1.90 Å, 2 Na at 2.10–2.28 Å
O ×2 at 0.9250 0.5676 0.1917; neighbours 3 Mn at 1.94–2.01 Å, 1 Na at 2.18 Å
O ×2 at 0.1196 0.4723 0.2994; neighbours 3 Mn at 1.92–2.20 Å, 1 Na at 2.13 Å
O ×2 at 0.3368 0.1561 0.1922; neighbours 3 Mn at 1.92–1.95 Å, 1 Na at 2.19 Å
O ×2 at 0.8288 0.8760 0.4422; neighbours 3 Mn at 1.95 Å, 1 Na at 2.16 Å
O ×2 at 0.9070 0.0726 0.1976; neighbours 3 Mn at 1.90–2.20 Å, 1 Na at 2.12 Å
O ×2 at 0.1563 0.7091 0.5541; neighbours 3 Mn at 1.93–2.01 Å, 1 Na at 2.13 Å
O ×2 at 0.1136 0.9786 0.3009; neighbours 3 Mn at 1.90–2.21 Å, 1 Na at 2.14 Å
O ×2 at 0.6812 0.9699 0.3015; neighbours 3 Mn at 1.93–1.99 Å, 1 Na at 2.14 Å
O ×2 at 0.3406 0.5796 0.1955; neighbours 3 Mn at 1.90–2.02 Å, 1 Na at 2.15 Å
O ×2 at 0.4067 0.2935 0.4497; neighbours 3 Mn at 1.88–2.25 Å, 1 Na at 2.12 Å
O ×2 at 0.6703 0.1367 0.5515; neighbours 3 Mn at 1.91–2.22 Å, 1 Na at 2.15 Å
O ×2 at 0.6887 0.3905 0.3043; neighbours 3 Mn at 1.93–1.98 Å, 1 Na at 2.15 Å
Volume 613.5 Å³ per formula unit, formation energy -1.928 eV/atom

### NaMn2O4
Space group Pnma (No. 62), 28 atoms in the conventional cell
Cell: a = 8.846 Å, b = 2.838 Å, c = 11.113 Å
Na ×4 at 0.2481 0.7500 0.8358; neighbours 8 O at 2.32–2.53 Å
Mn ×4 at 0.0708 0.7500 0.6099; neighbours 6 O at 1.90–2.32 Å
Mn ×4 at 0.0807 0.7500 0.0958; neighbours 6 O at 1.87–1.94 Å
O ×4 at 0.2866 0.7500 0.1497; neighbours 3 Mn at 1.92–1.95 Å, 2 Na at 2.53 Å
O ×4 at 0.3838 0.7500 0.4799; neighbours 3 Mn at 1.94 Å, 2 Na at 2.44 Å
O ×4 at 0.4741 0.7500 0.6960; neighbours 3 Mn at 1.87–2.32 Å, 2 Na at 2.45–2.53 Å
O ×4 at 0.0689 0.7500 0.4141; neighbours 3 Mn at 1.90–2.18 Å, 2 Na at 2.32 Å
Volume 69.7 Å³ per formula unit, formation energy -2.025 eV/atom

### NaMnO4
Space group P2_1/c (No. 14), 24 atoms in the conventional cell
Cell: a = 5.668 Å, b = 8.297 Å, c = 8.949 Å, β = 127.57 °
Na ×4 at 0.0908 0.5338 0.3403; neighbours 7 O at 2.34–2.68 Å
Mn ×4 at 0.5925 0.6863 0.8386; neighbours 4 O at 1.61 Å
O ×4 at 0.2678 0.7756 0.2820; neighbours 1 Mn at 1.61 Å, 2 Na at 2.44–2.68 Å
O ×4 at 0.5573 0.6161 0.6571; neighbours 1 Mn at 1.62 Å, 2 Na at 2.34–2.52 Å
O ×4 at 0.7908 0.8492 0.9099; neighbours 1 Mn at 1.62 Å, 2 Na at 2.35–2.44 Å
O ×4 at 0.2447 0.0555 0.4946; neighbours 1 Mn at 1.61 Å, 1 Na at 2.38 Å
Volume 83.4 Å³ per formula unit, formation energy -1.369 eV/atom

### Na2MnO3
Space group C2/m (No. 12), 24 atoms in the conventional cell
Cell: a = 5.179 Å, b = 8.975 Å, c = 5.582 Å, β = 108.53 °
Na ×2 at 0.5000 0.5000 0.0000; neighbours 6 O at 2.20–2.43 Å
Na ×4 at 0.5000 0.8430 0.0000; neighbours 6 O at 2.23–2.46 Å
Na ×2 at 0.0000 0.5000 0.5000; neighbours 6 O at 2.22 Å
Mn ×4 at 0.5000 0.6673 0.5000; neighbours 6 O at 1.93 Å
O ×8 at 0.2436 0.8115 0.2999; neighbours 2 Mn at 1.93 Å, 4 Na at 2.22–2.46 Å
O ×4 at 0.1926 0.0000 0.7007; neighbours 2 Mn at 1.95 Å, 4 Na at 2.20–2.37 Å
Volume 61.5 Å³ per formula unit, formation energy -1.943 eV/atom

### NaMnO2
Space group Pnma (No. 62), 16 atoms in the conventional cell
Cell: a = 11.142 Å, b = 2.829 Å, c = 5.577 Å
Na ×4 at 0.6227 0.7500 0.0278; neighbours 6 O at 2.31–2.42 Å
Mn ×4 at 0.6210 0.7500 0.5216; neighbours 5 O at 1.91–2.32 Å
O ×4 at 0.6925 0.2500 0.3408; neighbours 2 Mn at 1.91 Å, 3 Na at 2.31–2.38 Å
O ×4 at 0.5512 0.2500 0.7114; neighbours 3 Mn at 1.93–2.32 Å, 3 Na at 2.40–2.42 Å
Volume 43.9 Å³ per formula unit, formation energy -1.987 eV/atom

### NaMn4O8
Space group P2_1/c (No. 14), 52 atoms in the conventional cell
Cell: a = 9.429 Å, b = 5.727 Å, c = 13.554 Å, β = 132.51 °
Na ×4 at 0.9153 0.6273 0.6739; neighbours 5 O at 2.40–2.78 Å
Mn ×4 at 0.5230 0.6251 0.6034; neighbours 6 O at 1.87–1.94 Å
Mn ×4 at 0.5274 0.1251 0.6047; neighbours 6 O at 1.88–1.94 Å
Mn ×4 at 0.1815 0.6247 0.0862; neighbours 6 O at 1.88–1.94 Å
Mn ×4 at 0.1814 0.1253 0.0896; neighbours 6 O at 1.88–1.94 Å
O ×4 at 0.6072 0.8740 0.8988; neighbours 3 Mn at 1.88 Å, 1 Na at 2.78 Å
O ×4 at 0.6022 0.3762 0.8948; neighbours 3 Mn at 1.87 Å
O ×4 at 0.7277 0.8763 0.2914; neighbours 3 Mn at 1.88 Å
O ×4 at 0.7289 0.3736 0.2923; neighbours 3 Mn at 1.88 Å
O ×4 at 0.6471 0.6275 0.0893; neighbours 3 Mn at 1.93 Å, 1 Na at 2.40 Å
O ×4 at 0.6485 0.1224 0.0897; neighbours 3 Mn at 1.93 Å, 1 Na at 2.41 Å
O ×4 at 0.0621 0.1277 0.4586; neighbours 3 Mn at 1.93 Å, 1 Na at 2.40 Å
O ×4 at 0.0629 0.6223 0.4576; neighbours 3 Mn at 1.93 Å, 1 Na at 2.40 Å
Volume 134.9 Å³ per formula unit, formation energy -1.946 eV/atom

### NaMnO2
Space group C2/m (No. 12), 8 atoms in the conventional cell
Cell: a = 5.597 Å, b = 2.863 Å, c = 5.740 Å, β = 112.68 °
Na ×2 at 0.5000 0.0000 0.0000; neighbours 6 O at 2.34–2.40 Å
Mn ×2 at 0.0000 0.0000 0.5000; neighbours 6 O at 1.93–2.35 Å
O ×4 at 0.2084 0.5000 0.7048; neighbours 3 Mn at 1.93–2.35 Å, 3 Na at 2.34–2.40 Å
Volume 42.4 Å³ per formula unit, formation energy -2.074 eV/atom

### NaMnPO4
Space group Pnma (No. 62), 28 atoms in the conventional cell
Cell: a = 9.058 Å, b = 6.848 Å, c = 5.077 Å
Na ×4 at 0.1485 0.2500 0.0233; neighbours 10 O at 2.31–3.03 Å
Mn ×4 at 0.0000 0.0000 0.5000; neighbours 6 O at 2.07–2.36 Å
P ×4 at 0.1766 0.7500 0.0257; neighbours 4 O at 1.53–1.56 Å
O ×4 at 0.3484 0.7500 0.0406; neighbours 1 P at 1.56 Å, 2 Mn at 2.20 Å, 2 Na at 2.45–2.63 Å
O ×4 at 0.6210 0.7500 0.7623; neighbours 1 P at 1.55 Å, 2 Na at 2.35–2.73 Å, 2 Mn at 2.36 Å
O ×8 at 0.8786 0.0676 0.8329; neighbours 1 P at 1.53 Å, 1 Mn at 2.07 Å, 3 Na at 2.31–3.03 Å
Volume 78.7 Å³ per formula unit, formation energy -2.533 eV/atom